# Crystal structures (computed, ±1.2 kcal/mol per atom)

### YNi12B6
Space group R-3m (No. 166), 57 atoms in the conventional cell
Cell: a = 9.462 Å, c = 7.333 Å
Y ×3 at 0.0000 0.0000 0.0000; neighbours 18 Ni at 3.04–3.24 Å, 6 B at 3.10 Å
Ni ×18 at 0.3699 0.0000 0.5000; neighbours 4 B at 2.03–2.06 Å, 7 Ni at 2.46–2.56 Å, 2 Y at 3.24 Å
Ni ×18 at 0.1773 0.0887 0.6363; neighbours 3 B at 2.09 Å, 9 Ni at 2.47–2.60 Å, 1 Y at 3.04 Å
B ×18 at 0.7086 0.8543 0.6182; neighbours 7 Ni at 2.03–2.09 Å, 1 Y at 3.10 Å
Volume 189.5 Å³ per formula unit, formation energy -163 kcal/mol

### CrFe3As4
Space group Pm (No. 6), 8 atoms in the conventional cell
Cell: a = 5.404 Å, b = 3.392 Å, c = 6.049 Å, β = 90.28 °
Cr ×1 at 0.4961 0.5000 0.2987; neighbours 6 As at 2.39–2.53 Å, 4 Fe at 2.74–2.94 Å, 2 Cr at 3.39 Å
Fe ×1 at 0.9999 0.5000 0.2050; neighbours 6 As at 2.37–2.52 Å, 2 Cr at 2.74–2.78 Å, 4 Fe at 2.99–3.39 Å
Fe ×1 at 0.5030 0.0000 0.6948; neighbours 6 As at 2.35–2.53 Å, 4 Fe at 2.77–3.39 Å, 2 Cr at 2.94 Å
Fe ×1 at 0.0043 0.0000 0.7987; neighbours 6 As at 2.33–2.46 Å, 6 Fe at 2.77–3.39 Å
As ×1 at 0.2986 0.5000 0.9193; neighbours 5 Fe at 2.37–2.44 Å, 1 Cr at 2.53 Å
As ×1 at 0.8047 0.5000 0.5831; neighbours 1 Cr at 2.39 Å, 5 Fe at 2.39–2.52 Å, 2 As at 2.84 Å
As ×1 at 0.7053 0.0000 0.0737; neighbours 4 Fe at 2.33–2.53 Å, 2 Cr at 2.45 Å
As ×1 at 0.1880 0.0000 0.4268; neighbours 4 Fe at 2.35–2.46 Å, 2 Cr at 2.50 Å, 2 As at 2.84 Å
Volume 110.9 Å³ per formula unit, formation energy -40 kcal/mol

### SnGe2O6
Space group P2_1/c (No. 14), 36 atoms in the conventional cell
Cell: a = 9.612 Å, b = 9.001 Å, c = 5.564 Å, β = 103.52 °
Sn ×4 at 0.7500 0.3511 0.9994; neighbours 6 O at 1.97–2.12 Å
Ge ×4 at 0.5524 0.6624 0.7947; neighbours 4 O at 1.72–1.78 Å
Ge ×4 at 0.9477 0.6623 0.2066; neighbours 4 O at 1.72–1.78 Å
O ×4 at 0.8801 0.7587 0.4207; neighbours 2 Ge at 1.72 Å
O ×4 at 0.6197 0.7390 0.0826; neighbours 2 Ge at 1.72 Å
O ×4 at 0.9011 0.0220 0.6971; neighbours 1 Ge at 1.72 Å, 1 Sn at 1.97 Å
O ×4 at 0.5994 0.0217 0.3012; neighbours 1 Ge at 1.72 Å, 1 Sn at 1.97 Å
O ×4 at 0.3623 0.6798 0.7264; neighbours 1 Ge at 1.78 Å, 2 Sn at 2.08–2.12 Å
O ×4 at 0.1378 0.6798 0.2750; neighbours 1 Ge at 1.78 Å, 2 Sn at 2.08–2.12 Å
Volume 117.0 Å³ per formula unit, formation energy -398 kcal/mol

---

# Crystal structure (±0.03 eV per atom)

### Sr3Ga3NbSi2O14
Space group P321 (No. 150), 23 atoms in the conventional cell
Cell: a = 8.262 Å, c = 5.059 Å
Sr ×3 at 0.4281 0.0000 0.0000; neighbours 8 O at 2.49–2.90 Å
Nb ×1 at 0.0000 0.0000 0.0000; neighbours 6 O at 1.98 Å
Ga ×3 at 0.7463 0.0000 0.5000; neighbours 4 O at 1.82–1.86 Å
Si ×2 at 0.6667 0.3333 0.5368; neighbours 4 O at 1.59–1.64 Å
O ×2 at 0.6667 0.3333 0.2220; neighbours 1 Si at 1.59 Å, 3 Sr at 2.70 Å
O ×6 at 0.1666 0.6929 0.3295; neighbours 1 Si at 1.64 Å, 1 Ga at 1.86 Å, 2 Sr at 2.54–2.90 Å
O ×6 at 0.1288 0.9075 0.7680; neighbours 1 Ga at 1.82 Å, 1 Nb at 1.98 Å, 1 Sr at 2.49 Å
Volume 299.1 Å³ per formula unit, formation energy -69.30 eV per formula unit
Same arrangement of atoms: Ba3Ga3NbSi2O14, Ba3Fe3TaSi2O14, Ba3Fe3NbSi2O14, Sr3Zn3P2TeO14